Crystal structures (computed, from a machine-learned potential, ±5 kJ/mol per atom)

### PrOs2
Space group P6_3/mmc (No. 194), 12 atoms in the conventional cell
Cell: a = 5.338 Å, c = 8.987 Å
Pr ×4; neighbours 12 Os at 3.14–3.21 Å, 4 Pr at 3.30–3.32 Å
Os ×6; neighbours 6 Os at 2.62–2.74 Å, 6 Pr at 3.14–3.21 Å
Os ×2; neighbours 6 Os at 2.74 Å, 6 Pr at 3.14 Å
Volume 55.4 Å³ per formula unit, formation energy -34 kJ/mol
Same arrangement of atoms: YRe2, Be2Ru, YOs2, PuOs2

### Pr4Os
Space group Fd-3m (No. 227), 40 atoms in the conventional cell
Cell: a = 11.008 Å
Pr ×32; neighbours 1 Os at 2.61 Å, 12 Pr at 3.52–4.26 Å
Os ×8; neighbours 4 Pr at 2.61 Å
Volume 166.7 Å³ per formula unit, formation energy 210 kJ/mol
Same arrangement of atoms: Th4Ir, La4Co, Th4Al, Pr4Ir

### OsPt4
Space group R-3m (No. 166), 15 atoms in the conventional cell
Cell: a = 2.751 Å, c = 33.675 Å
Os ×3; neighbours 6 Pt at 2.69 Å, 6 Os at 2.75 Å
Pt ×6; neighbours 3 Os at 2.69 Å, 9 Pt at 2.75–2.79 Å
Pt ×6; neighbours 12 Pt at 2.75–2.79 Å
Volume 73.6 Å³ per formula unit, formation energy 22 kJ/mol
Same arrangement of atoms: ReCo4, CuAu4, NbPt4, Li4Mg

---

Crystal structure

### Rb3Os
Space group C2/m (No. 12), 8 atoms in the conventional cell
Cell: a = 10.629 Å, b = 6.161 Å, c = 6.134 Å, β = 125.13 °
Rb ×4 at 0.7510 0.0000 0.7511
Rb ×2 at 0.5000 0.0000 0.0000
Os ×2 at 0.5000 0.5000 0.5000
Volume 164.2 Å³ per formula unit, formation energy 560 kJ/mol